# Crystal structures (computed, from a machine-learned potential, ±0.03 eV/atom)

NiN4O8
Space group C2/c (No. 15), 52 atoms in the conventional cell
Cell: a = 10.824 Å, b = 7.925 Å, c = 8.285 Å, β = 107.15 °
Ni ×4; neighbours 6 O at 2.00–2.18 Å
N ×8; neighbours 2 O at 1.26 Å
N ×8; neighbours 2 O at 1.18–1.21 Å
O ×8; neighbours 1 N at 1.26 Å, 1 Ni at 2.00 Å
O ×8; neighbours 1 N at 1.18 Å
O ×8; neighbours 1 N at 1.26 Å, 1 Ni at 2.01 Å
O ×8; neighbours 1 N at 1.21 Å, 1 Ni at 2.18 Å
Volume 169.8 Å³ per formula unit, formation energy -0.132 eV/atom

---

NiN6O4
Space group P-1 (No. 2), 11 atoms in the conventional cell
Cell: a = 3.726 Å, b = 5.621 Å, c = 7.828 Å, α = 94.11 °, β = 91.66 °, γ = 91.56 °
Ni ×1; neighbours 2 O at 1.85 Å, 2 N at 1.91 Å
N ×2; neighbours 2 O at 1.20–1.29 Å, 1 Ni at 1.91 Å
N ×2; neighbours 1 N at 1.10 Å
N ×2; neighbours 1 N at 1.10 Å
O ×2; neighbours 1 N at 1.20 Å
O ×2; neighbours 1 N at 1.29 Å, 1 Ni at 1.85 Å
Volume 163.4 Å³ per formula unit, formation energy -0.154 eV/atom

---

NiN8O6
Space group P1 (No. 1), 15 atoms in the conventional cell
Cell: a = 6.612 Å, b = 7.245 Å, c = 7.284 Å, α = 119.68 °, β = 90.10 °, γ = 110.97 °
Ni ×1; neighbours 4 N at 1.69–2.02 Å
N ×1; neighbours 1 O at 1.16 Å, 1 Ni at 1.69 Å
N ×1; neighbours 1 O at 1.15 Å
N ×1; neighbours 1 O at 1.33 Å, 1 Ni at 1.90 Å
N ×1; neighbours 1 O at 1.18 Å
N ×1; neighbours 1 O at 1.33 Å, 1 Ni at 1.89 Å
N ×1; neighbours 1 O at 1.20 Å, 1 Ni at 2.02 Å
N ×1; neighbours 1 O at 1.15 Å
N ×1; neighbours 1 O at 1.15 Å
O ×1; neighbours 1 N at 1.15 Å
O ×1; neighbours 1 N at 1.15 Å
O ×1; neighbours 2 N at 1.33 Å
O ×1; neighbours 2 N at 1.18–1.20 Å
O ×1; neighbours 1 N at 1.16 Å
O ×1; neighbours 1 N at 1.15 Å
Volume 276.1 Å³ per formula unit, formation energy 0.936 eV/atom

---

NiN2O8
Space group P2_1/c (No. 14), 22 atoms in the conventional cell
Cell: a = 5.921 Å, b = 5.078 Å, c = 8.492 Å, β = 98.06 °
Ni ×2; neighbours 6 O at 1.75–2.08 Å
N ×4; neighbours 3 O at 1.21–1.29 Å
O ×4; neighbours 1 N at 1.29 Å, 1 Ni at 1.92 Å
O ×4; neighbours 1 N at 1.21 Å
O ×4; neighbours 1 N at 1.26 Å, 1 Ni at 2.08 Å
O ×4; neighbours 1 Ni at 1.75 Å
Volume 126.4 Å³ per formula unit, formation energy 0.022 eV/atom

---

NiP3NO9
Space group C2 (No. 5), 28 atoms in the conventional cell
Cell: a = 7.423 Å, b = 9.494 Å, c = 6.321 Å, β = 115.88 °
Ni ×2; neighbours 6 O at 1.86–2.02 Å
P ×4; neighbours 4 O at 1.49–1.59 Å
P ×2; neighbours 4 O at 1.47–1.61 Å
N ×2
O ×4; neighbours 1 P at 1.47 Å, 1 Ni at 2.02 Å
O ×4; neighbours 1 P at 1.49 Å, 1 Ni at 1.87 Å
O ×4; neighbours 1 P at 1.49 Å, 1 Ni at 1.86 Å
O ×4; neighbours 2 P at 1.57–1.61 Å
O ×2; neighbours 2 P at 1.59 Å
Volume 200.4 Å³ per formula unit, formation energy -1.588 eV/atom

---

NiPNO5
Space group P2_1 (No. 4), 16 atoms in the conventional cell
Cell: a = 5.271 Å, b = 4.840 Å, c = 8.040 Å, β = 90.28 °
Ni ×2; neighbours 5 O at 1.96–2.08 Å
P ×2; neighbours 4 O at 1.50–1.56 Å
N ×2; neighbours 1 O at 1.11 Å
O ×2; neighbours 1 N at 1.11 Å
O ×2; neighbours 1 P at 1.55 Å, 2 Ni at 1.98–2.08 Å
O ×2; neighbours 1 P at 1.56 Å
O ×2; neighbours 1 P at 1.55 Å, 2 Ni at 1.98–2.08 Å
O ×2; neighbours 1 P at 1.50 Å, 1 Ni at 1.96 Å
Volume 102.6 Å³ per formula unit, formation energy -1.373 eV/atom

---

NiP4N2O19
Space group P1 (No. 1), 52 atoms in the conventional cell
Cell: a = 5.307 Å, b = 9.934 Å, c = 13.277 Å, α = 89.05 °, β = 89.82 °, γ = 80.58 °
Ni ×1; neighbours 6 O at 2.04–2.07 Å
Ni ×1; neighbours 6 O at 2.01–2.13 Å
P ×1; neighbours 4 O at 1.48–1.63 Å
P ×1; neighbours 4 O at 1.48–1.63 Å
P ×1; neighbours 4 O at 1.48–1.61 Å
P ×1; neighbours 4 O at 1.48–1.61 Å
P ×1; neighbours 4 O at 1.46–1.59 Å
P ×1; neighbours 4 O at 1.46–1.59 Å
P ×1; neighbours 4 O at 1.48–1.60 Å
P ×1; neighbours 4 O at 1.48–1.60 Å
N ×1; neighbours 1 O at 1.11 Å
N ×1; neighbours 1 O at 1.11 Å
N ×1; neighbours 1 O at 1.07 Å
N ×1; neighbours 1 O at 1.07 Å
O ×1; neighbours 1 P at 1.48 Å, 1 Ni at 2.05 Å
O ×1; neighbours 1 P at 1.48 Å, 1 Ni at 2.07 Å
O ×1; neighbours 1 P at 1.49 Å
O ×1; neighbours 1 P at 1.48 Å
O ×1; neighbours 2 P at 1.59 Å
O ×1; neighbours 2 P at 1.59–1.60 Å
O ×1; neighbours 1 P at 1.49 Å, 1 Ni at 2.07 Å
O ×1; neighbours 1 P at 1.48 Å, 1 Ni at 2.04 Å
O ×1; neighbours 1 P at 1.48 Å, 1 Ni at 2.07 Å
O ×1; neighbours 1 P at 1.48 Å, 1 Ni at 2.07 Å
O ×1; neighbours 2 P at 1.59–1.61 Å
O ×1; neighbours 2 P at 1.58–1.61 Å
O ×1; neighbours 1 P at 1.49 Å, 1 Ni at 2.03 Å
O ×1; neighbours 1 P at 1.49 Å, 1 Ni at 2.03 Å
O ×1; neighbours 1 P at 1.48 Å, 1 Ni at 2.01 Å
O ×1; neighbours 1 P at 1.48 Å, 1 Ni at 2.01 Å
O ×1; neighbours 2 P at 1.59 Å
O ×1; neighbours 2 P at 1.59–1.60 Å
O ×1; neighbours 1 P at 1.46 Å
O ×1; neighbours 1 P at 1.46 Å
O ×1; neighbours 1 P at 1.55 Å
O ×1; neighbours 1 P at 1.54 Å
O ×1; neighbours 2 P at 1.58–1.63 Å
O ×1; neighbours 2 P at 1.58–1.63 Å
O ×1; neighbours 1 N at 1.11 Å
O ×1; neighbours 1 N at 1.11 Å
O ×1; neighbours 1 O at 1.29 Å, 1 Ni at 2.12 Å
O ×1; neighbours 1 O at 1.29 Å, 1 Ni at 2.13 Å
O ×1; neighbours 2 O at 1.25–1.29 Å
O ×1; neighbours 2 O at 1.25–1.29 Å
O ×1; neighbours 1 N at 1.07 Å
O ×1; neighbours 1 N at 1.07 Å
O ×1; neighbours 1 O at 1.21 Å
O ×1; neighbours 1 O at 1.21 Å
O ×1; neighbours 1 O at 1.21 Å
O ×1; neighbours 1 O at 1.21 Å
O ×1; neighbours 1 O at 1.25 Å
O ×1; neighbours 1 O at 1.25 Å
Volume 345.2 Å³ per formula unit, formation energy -1.311 eV/atom

---

NiP4N2O19
Space group P1 (No. 1), 52 atoms in the conventional cell
Cell: a = 6.452 Å, b = 9.839 Å, c = 13.606 Å, α = 109.24 °, β = 94.28 °, γ = 103.76 °
Ni ×1; neighbours 5 O at 1.83–2.09 Å
Ni ×1; neighbours 6 O at 1.94–2.02 Å
P ×1; neighbours 4 O at 1.44–1.61 Å
P ×1; neighbours 4 O at 1.48–1.61 Å
P ×1; neighbours 4 O at 1.47–1.63 Å
P ×1; neighbours 4 O at 1.46–1.63 Å
P ×1; neighbours 4 O at 1.46–1.67 Å
P ×1; neighbours 4 O at 1.47–1.62 Å
P ×1; neighbours 4 O at 1.46–1.59 Å
P ×1; neighbours 4 O at 1.48–1.60 Å
N ×1; neighbours 1 O at 1.07 Å
N ×1; neighbours 1 O at 1.08 Å
N ×1; neighbours 1 O at 1.07 Å
N ×1; neighbours 1 O at 1.09 Å
O ×1; neighbours 1 P at 1.44 Å
O ×1; neighbours 1 P at 1.50 Å, 1 Ni at 2.09 Å
O ×1; neighbours 1 P at 1.48 Å
O ×1; neighbours 1 N at 1.09 Å
O ×1; neighbours 2 P at 1.58–1.61 Å
O ×1; neighbours 2 P at 1.61–1.63 Å
O ×1; neighbours 1 P at 1.48 Å, 1 Ni at 2.01 Å
O ×1; neighbours 1 P at 1.50 Å, 1 Ni at 1.97 Å
O ×1; neighbours 1 P at 1.47 Å, 1 Ni at 2.09 Å
O ×1; neighbours 1 P at 1.46 Å
O ×1; neighbours 2 P at 1.56–1.63 Å
O ×1; neighbours 2 P at 1.59 Å
O ×1; neighbours 2 P at 1.59–1.61 Å
O ×1; neighbours 1 P at 1.48 Å
O ×1; neighbours 1 P at 1.46 Å, 1 Ni at 2.02 Å
O ×1; neighbours 1 P at 1.50 Å, 1 Ni at 1.95 Å
O ×1; neighbours 2 P at 1.55–1.67 Å
O ×1; neighbours 2 P at 1.60 Å
O ×1; neighbours 1 P at 1.46 Å
O ×1; neighbours 1 P at 1.47 Å
O ×1; neighbours 1 P at 1.47 Å
O ×1; neighbours 1 P at 1.50 Å
O ×1; neighbours 2 P at 1.56–1.65 Å
O ×1; neighbours 2 P at 1.60–1.62 Å
O ×1; neighbours 1 N at 1.07 Å
O ×1; neighbours 1 N at 1.08 Å
O ×1; neighbours 1 O at 1.25 Å, 1 Ni at 1.98 Å
O ×1; neighbours 1 O at 1.28 Å, 1 Ni at 1.96 Å
O ×1; neighbours 1 O at 1.25 Å, 1 Ni at 2.00 Å
O ×1; neighbours 1 O at 1.28 Å, 1 Ni at 1.94 Å
O ×1; neighbours 1 Ni at 1.83 Å
O ×1; neighbours 1 N at 1.07 Å
O ×1; neighbours 1 O at 1.27 Å
O ×1; neighbours 1 O at 1.26 Å
O ×1; neighbours 2 O at 1.26 Å
O ×1; neighbours 2 O at 1.26 Å
O ×1; neighbours 1 O at 1.26 Å
O ×1; neighbours 1 O at 1.27 Å
Volume 390.5 Å³ per formula unit, formation energy -1.207 eV/atom

---

# Crystal structures (±0.7 kcal/mol per atom)

### NiN2F14
Space group I4/m (No. 87), 34 atoms in the conventional cell
Cell: a = 6.691 Å, c = 9.186 Å
Ni ×2 at 0.0000 0.0000 0.0000
N ×4 at 0.0000 0.5000 0.2500
F ×16 at 0.6421 0.0722 0.3312
F ×8 at 0.1257 0.2348 0.0000
F ×4 at 0.0000 0.0000 0.1933
Volume 205.6 Å³ per formula unit, formation energy -268 kcal/mol

### NiNF3
Space group Pm-3m (No. 221), 5 atoms in the conventional cell
Cell: a = 3.806 Å
Ni ×1 at 0.5000 0.5000 0.5000
N ×1 at 0.0000 0.0000 0.0000
F ×3 at 0.0000 0.5000 0.5000
Volume 55.1 Å³ per formula unit, formation energy -31 kcal/mol

### NiTa2N6F12
Space group P1 (No. 1), 21 atoms in the conventional cell
Cell: a = 7.390 Å, b = 7.617 Å, c = 8.125 Å, α = 109.57 °, β = 90.63 °, γ = 117.07 °
Ta ×1 at 0.4176 0.6094 0.8043
Ta ×1 at 0.7070 0.4889 0.2289
Ni ×1 at 0.3728 0.8927 0.6692
N ×1 at 0.0364 0.0261 0.8048
N ×1 at 0.1554 0.9868 0.7542
N ×1 at 0.6435 0.1842 0.7178
N ×1 at 0.7939 0.3238 0.7371
N ×1 at 0.3268 0.8755 0.2775
N ×1 at 0.3283 0.8695 0.4103
F ×1 at 0.3654 0.3407 0.6555
F ×1 at 0.2522 0.5224 0.9584
F ×1 at 0.6792 0.7105 0.9202
F ×1 at 0.4337 0.8932 0.9103
F ×1 at 0.5544 0.7562 0.6412
F ×1 at 0.1908 0.5878 0.6502
F ×1 at 0.6226 0.7000 0.2836
F ×1 at 0.9138 0.6324 0.1145
F ×1 at 0.5082 0.3399 0.0087
F ×1 at 0.7811 0.2715 0.1618
F ×1 at 0.5093 0.3394 0.3463
F ×1 at 0.9077 0.6492 0.4454
Volume 376.3 Å³ per formula unit, formation energy -1043 kcal/mol

---

# Polymorphs of Na4Ni9O18 (±5 kcal/mol)

1) P1, 341.4 Å³ per formula unit, energy above the lowest 1.5 kcal/mol
   Na: 6 O at 2.27–2.61 Å
   Ni: 6 O at 1.84–2.09 Å
   O: 3 Ni at 1.84–2.09 Å, 1 to 2 Na at 2.27–2.61 Å
2) P-1, 342.0 Å³ per formula unit, energy above the lowest 0.0 kcal/mol
   Na: 6 O at 2.27–2.62 Å
   Ni: 6 O at 1.84–2.06 Å
   O: 3 Ni at 1.84–2.06 Å, 1 to 2 Na at 2.27–2.62 Å

---

# Polymorphs of Na3Ni (±7 meV/atom)

A) Fm-3m, 96.0 Å³ per formula unit, energy above the lowest 0 meV/atom; a = 7.268 Å
   Na (0.000, 0.000, 0.000): 8 Na at 3.15 Å
   Na (0.250, 0.750, 0.250): 10 Na at 3.15–3.63 Å, 4 Ni at 3.15 Å
   Ni (0.000, 0.000, 0.500): 8 Na at 3.15 Å
B) Fm-3m, 95.5 Å³ per formula unit, energy above the lowest 0 meV/atom; a = 7.257 Å
   Na (0.250, 0.750, 0.250): 10 Na at 3.14–3.63 Å, 4 Ni at 3.14 Å
   Na (0.500, 0.000, 0.500): 8 Na at 3.14 Å
   Ni (0.000, 0.500, 0.000): 8 Na at 3.14 Å

---

# Polymorphs of NaNi4P3O12 (±13 kJ/mol)

a) Pnnm, 228.5 Å³ per formula unit, energy above the lowest 3.0 kJ/mol; a = 9.400 Å, b = 15.970 Å, c = 6.090 Å
   Na: 4 O at 2.48–2.61 Å
   Ni: 5 to 6 O at 1.93–2.26 Å
   P: 4 O at 1.49–1.60 Å
   O: 1 P at 1.49–1.60 Å, 1 to 3 Ni at 1.93–2.26 Å, 0 to 1 Na at 2.48–2.61 Å

b) Cmc2_1, 228.4 Å³ per formula unit, energy above the lowest 0.0 kJ/mol; a = 6.344 Å, b = 14.776 Å, c = 9.748 Å
   Na: 6 O at 2.40–2.67 Å
   Ni: 5 to 6 O at 1.94–2.33 Å
   P: 4 O at 1.50–1.59 Å
   O: 1 P at 1.50–1.59 Å, 1 to 3 Ni at 1.94–2.33 Å, 0 to 1 Na at 2.40–2.67 Å

---

# Polymorphs of Na2NiO2 (±7 meV/atom)

A) I4/mmm, 94.5 Å³ per formula unit, relative energy 123 meV/atom; a = 4.317 Å, c = 10.143 Å
   Na (0.500, 0.000, 0.750): 4 O at 2.31 Å
   Ni (0.000, 0.000, 0.500): 2 O at 1.70 Å
   O (0.500, 0.500, 0.832): 1 Ni at 1.70 Å, 4 Na at 2.31 Å

B) Cmc2_1, 58.2 Å³ per formula unit, relative energy 0 meV/atom; a = 2.814 Å, b = 10.081 Å, c = 8.205 Å
   Na (0.000, 0.394, 0.153): 4 O at 2.29–2.35 Å
   Na (0.500, 0.352, 0.831): 5 O at 2.30–2.52 Å
   Ni (0.000, 0.122, 0.998): 4 O at 1.88 Å
   O (0.500, 0.222, 0.093): 2 Ni at 1.90 Å, 5 Na at 2.29–2.52 Å
   O (0.500, 0.020, 0.911): 2 Ni at 1.88 Å, 4 Na at 2.29–2.35 Å

C) Immm, 61.1 Å³ per formula unit, relative energy 9 meV/atom; a = 2.839 Å, b = 4.502 Å, c = 9.553 Å
   Na (0.500, 0.000, 0.819): 4 O at 2.29 Å
   Ni (0.500, 0.000, 0.500): 4 O at 1.89 Å
   O (0.000, 0.000, 0.631): 2 Ni at 1.89 Å, 4 Na at 2.29 Å

---

# Polymorphs of Na6MgNi2O6

A) P-1, 217.0 Å³ per formula unit, energy above the lowest 37 meV/atom; a = 6.098 Å, b = 6.330 Å, c = 6.386 Å, α = 61.7 °, β = 88.9 °, γ = 89.6 °
   Na (0.211, 0.880, 0.652): 4 O at 2.32–2.37 Å
   Na (0.134, 0.349, 0.650): 4 O at 2.20–2.98 Å
   Na (0.212, 0.072, 0.116): 4 O at 2.21–2.42 Å
   Mg (0.000, 0.500, 0.000): 6 O at 2.06–2.20 Å
   Ni (0.367, 0.515, 0.161): 4 O at 1.90–2.07 Å
   O (0.139, 0.764, 0.055): 1 Ni at 1.97 Å, 1 Mg at 2.06 Å, 4 Na at 2.21–2.42 Å
   O (0.144, 0.263, 0.346): 1 Ni at 2.00 Å, 1 Mg at 2.20 Å, 5 Na at 2.25–2.98 Å
   O (0.322, 0.474, 0.862): 2 Ni at 1.90–2.07 Å, 1 Mg at 2.18 Å, 3 Na at 2.20–2.37 Å

B) P-1, 193.8 Å³ per formula unit, energy above the lowest 0 meV/atom; a = 5.711 Å, b = 5.983 Å, c = 6.109 Å, α = 110.8 °, β = 90.4 °, γ = 96.3 °
   Na (0.034, 0.437, 0.220): 5 O at 2.32–2.82 Å
   Na (0.224, 0.993, 0.122): 4 O at 2.16–2.40 Å
   Na (0.392, 0.695, 0.641): 4 O at 2.26–2.65 Å
   Mg (0.000, 0.000, 0.500): 4 O at 1.95–2.07 Å
   Ni (0.379, 0.304, 0.811): 4 O at 1.93–2.04 Å
   O (0.180, 0.010, 0.776): 1 Ni at 1.93 Å, 1 Mg at 1.95 Å, 4 Na at 2.16–2.82 Å
   O (0.230, 0.294, 0.502): 1 Ni at 2.04 Å, 1 Mg at 2.07 Å, 5 Na at 2.32–2.52 Å
   O (0.307, 0.621, 0.038): 2 Ni at 1.95–2.00 Å, 4 Na at 2.21–2.65 Å

---

# Polymorphs of Na3Ni2O4 (±1.4 kcal/mol)

a) C2/c, 113.6 Å³ per formula unit, energy above the lowest 0.0 kcal/mol
   Na: 4 to 6 O at 2.26–2.55 Å
   Ni: 4 O at 1.79–1.87 Å
   O: 2 Ni at 1.79–1.87 Å, 4 Na at 2.26–2.55 Å
b) P2_1/c, 116.0 Å³ per formula unit, energy above the lowest 27.9 kcal/mol
   Na: 6 O at 2.29–3.03 Å
   Ni: 4 O at 1.85–1.98 Å
   O: 2 Ni at 1.85–1.98 Å, 4 to 5 Na at 2.29–3.03 Å

---

# Polymorphs of Na6NiO4 (±7 kJ/mol)

A) Pmmn, 145.6 Å³ per formula unit, energy above the lowest 29.2 kJ/mol; a = 7.321 Å, b = 7.433 Å, c = 5.352 Å
   Na: 4 O at 2.24–2.37 Å
   Ni: 4 O at 2.03–2.06 Å
   O: 1 Ni at 2.03–2.06 Å, 6 Na at 2.24–2.37 Å
B) P2_1, 142.1 Å³ per formula unit, energy above the lowest 0.0 kJ/mol; a = 7.465 Å, b = 5.795 Å, c = 7.529 Å, β = 119.3 °
   Na: 4 to 6 O at 2.30–3.05 Å
   Ni: 4 O at 1.96–2.00 Å
   O: 1 Ni at 1.96–2.00 Å, 7 to 9 Na at 2.30–3.05 Å
C) Cmc2_1, 142.0 Å³ per formula unit, energy above the lowest 0.0 kJ/mol; a = 7.450 Å, b = 13.159 Å, c = 5.796 Å
   Na: 4 to 6 O at 2.30–2.89 Å
   Ni: 4 O at 1.96–2.00 Å
   O: 1 Ni at 1.96–2.00 Å, 7 to 8 Na at 2.30–2.89 Å
D) Pbcn, 145.6 Å³ per formula unit, energy above the lowest 29.2 kJ/mol; a = 10.431 Å, b = 5.354 Å, c = 10.431 Å
   Na: 4 O at 2.24–2.37 Å
   Ni: 4 O at 2.02–2.06 Å
   O: 1 Ni at 2.02–2.06 Å, 6 Na at 2.24–2.37 Å

---

# Crystal structure (±0.03 eV/atom)

Na4MgNi2O6
Space group P-1 (No. 2), 13 atoms in the conventional cell
Cell: a = 5.434 Å, b = 5.558 Å, c = 5.636 Å, α = 101.38 °, β = 108.72 °, γ = 105.17 °
Na ×2 at 0.4789 0.1888 0.3709
Na ×1 at 0.0000 0.0000 0.5000
Na ×1 at 0.0000 0.0000 0.0000
Mg ×1 at 0.0000 0.5000 0.5000
Ni ×2 at 0.7205 0.4135 0.9997
O ×2 at 0.5924 0.5601 0.2527
O ×2 at 0.8668 0.2896 0.7577
O ×2 at 0.1857 0.8051 0.7955
Volume 148.1 Å³ per formula unit, formation energy -1.450 eV/atom